# Relaxed crystal structures (calculated, ±0.05 eV per atom)

Na5CoO4
Space group Pbca (No. 61), 80 atoms in the conventional cell
Cell: a = 5.917 Å, b = 17.803 Å, c = 10.265 Å
Na ×8; neighbours 4 O at 2.35–2.41 Å
Na ×8; neighbours 6 O at 2.33–2.92 Å
Na ×8; neighbours 4 O at 2.27–2.43 Å
Na ×8; neighbours 4 O at 2.34–2.48 Å
Na ×8; neighbours 4 O at 2.22–2.57 Å
Co ×8; neighbours 4 O at 1.85–1.90 Å
O ×8; neighbours 1 Co at 1.85 Å, 6 Na at 2.23–2.92 Å
O ×8; neighbours 1 Co at 1.85 Å, 6 Na at 2.22–2.77 Å
O ×8; neighbours 1 Co at 1.90 Å, 5 Na at 2.27–2.44 Å
O ×8; neighbours 1 Co at 1.89 Å, 5 Na at 2.27–2.47 Å
Volume 135.2 Å³ per formula unit, formation energy -14.95 eV per formula unit

BaV2N4
Space group Pa-3 (No. 205), 84 atoms in the conventional cell
Cell: a = 10.729 Å
Ba ×4; neighbours 12 N at 3.06–3.33 Å
Ba ×8; neighbours 9 N at 2.79–3.09 Å
V ×24; neighbours 4 N at 1.79–1.83 Å
N ×24; neighbours 2 V at 1.79–1.83 Å, 3 Ba at 2.95–3.33 Å
N ×24; neighbours 2 V at 1.81 Å, 2 Ba at 2.79–3.06 Å
Volume 102.9 Å³ per formula unit, formation energy -5.94 eV per formula unit

InTe2O5F
Space group C222_1 (No. 20), 72 atoms in the conventional cell
Cell: a = 6.956 Å, b = 11.281 Å, c = 13.065 Å
In ×8; neighbours 4 O at 2.09–2.14 Å, 2 F at 2.12–2.15 Å
Te ×8; neighbours 4 O at 1.86–2.34 Å
Te ×8; neighbours 3 O at 1.86–1.90 Å
O ×8; neighbours 2 Te at 1.90–2.34 Å, 1 In at 2.14 Å
O ×8; neighbours 1 Te at 1.86 Å, 1 In at 2.11 Å
O ×8; neighbours 1 Te at 1.87 Å, 1 In at 2.14 Å
O ×8; neighbours 2 Te at 1.90–1.99 Å
O ×8; neighbours 1 Te at 1.86 Å, 1 In at 2.09 Å
F ×4; neighbours 2 In at 2.12 Å
F ×4; neighbours 2 In at 2.15 Å
Volume 128.1 Å³ per formula unit, formation energy -13.97 eV per formula unit

Li4Cr2V3O10
Space group P1 (No. 1), 19 atoms in the conventional cell
Cell: a = 4.992 Å, b = 5.047 Å, c = 7.659 Å, α = 71.84 °, β = 72.68 °, γ = 80.88 °
Li ×1; neighbours 6 O at 1.97–2.39 Å
Li ×1; neighbours 6 O at 1.95–2.37 Å
Li ×1; neighbours 6 O at 1.97–2.41 Å
Li ×1; neighbours 6 O at 1.99–2.24 Å
V ×1; neighbours 6 O at 1.97–2.10 Å
V ×1; neighbours 6 O at 1.72–2.15 Å
V ×1; neighbours 6 O at 1.90–2.13 Å
Cr ×1; neighbours 6 O at 1.91–2.09 Å
Cr ×1; neighbours 6 O at 1.91–2.07 Å
O ×1; neighbours 3 V at 1.96–2.13 Å, 1 Cr at 2.09 Å, 1 Li at 2.24 Å
O ×1; neighbours 3 V at 1.97–2.10 Å, 1 Cr at 2.03 Å, 1 Li at 2.41 Å
O ×1; neighbours 2 Cr at 1.91 Å, 3 Li at 1.97–2.00 Å
O ×1; neighbours 2 V at 1.95–1.98 Å, 1 Cr at 2.04 Å, 3 Li at 2.09–2.37 Å
O ×1; neighbours 1 V at 1.72 Å, 1 Cr at 2.03 Å, 3 Li at 2.06–2.22 Å
O ×1; neighbours 1 V at 1.90 Å, 4 Li at 1.95–2.14 Å, 1 Cr at 1.99 Å
O ×1; neighbours 1 Cr at 1.96 Å, 2 V at 1.97 Å, 2 Li at 2.07–2.18 Å
O ×1; neighbours 2 Cr at 1.94 Å, 4 Li at 2.00–2.17 Å
O ×1; neighbours 3 V at 1.98–2.07 Å, 1 Cr at 2.01 Å, 1 Li at 2.16 Å
O ×1; neighbours 3 V at 1.99–2.15 Å, 1 Cr at 2.07 Å, 2 Li at 2.15–2.39 Å
Volume 174.6 Å³ per formula unit, formation energy -45.99 eV per formula unit

LiCrP2O7
Space group C2 (No. 5), 22 atoms in the conventional cell
Cell: a = 6.446 Å, b = 7.996 Å, c = 4.451 Å, β = 103.45 °
Li ×2; neighbours 4 O at 2.05 Å
Cr ×2; neighbours 6 O at 1.95–2.00 Å
P ×4; neighbours 4 O at 1.50–1.59 Å
O ×4; neighbours 1 P at 1.50 Å, 1 Cr at 1.95 Å
O ×4; neighbours 1 P at 1.52 Å, 1 Cr at 1.96 Å, 1 Li at 2.05 Å
O ×4; neighbours 1 P at 1.52 Å, 1 Cr at 2.00 Å, 1 Li at 2.05 Å
O ×2; neighbours 2 P at 1.59 Å
Volume 111.6 Å³ per formula unit, formation energy -28.15 eV per formula unit

Ba10Re6CO30
Space group Cm (No. 8), 94 atoms in the conventional cell
Cell: a = 10.897 Å, b = 18.917 Å, c = 7.799 Å, β = 90.05 °
Ba ×4; neighbours 9 O at 2.72–3.28 Å, 1 C at 3.11 Å
Ba ×2; neighbours 9 O at 2.64–3.22 Å, 1 C at 3.13 Å
Ba ×4; neighbours 9 O at 2.65–3.25 Å
Ba ×2; neighbours 9 O at 2.63–3.18 Å
Ba ×4; neighbours 9 O at 2.67–2.81 Å
Ba ×4; neighbours 9 O at 2.67–2.81 Å
Re ×4; neighbours 5 O at 1.74–1.85 Å
Re ×2; neighbours 5 O at 1.74–1.84 Å
Re ×4; neighbours 5 O at 1.74–1.83 Å
Re ×2; neighbours 5 O at 1.74–1.89 Å
C ×2; neighbours 3 Ba at 3.11–3.13 Å
O ×4; neighbours 1 Re at 1.84 Å, 3 Ba at 2.65–2.81 Å
O ×4; neighbours 1 Re at 1.85 Å, 3 Ba at 2.65–2.78 Å
O ×4; neighbours 1 Re at 1.84 Å, 3 Ba at 2.67–2.75 Å
O ×4; neighbours 1 Re at 1.83 Å, 3 Ba at 2.72 Å
O ×4; neighbours 1 Re at 1.83 Å, 3 Ba at 2.73–2.75 Å
O ×4; neighbours 1 Re at 1.89 Å, 3 Ba at 2.64–2.67 Å
O ×4; neighbours 1 Re at 1.82 Å, 3 Ba at 2.81–2.84 Å
O ×4; neighbours 1 Re at 1.81 Å, 3 Ba at 2.78–2.93 Å
O ×4; neighbours 1 Re at 1.82 Å, 3 Ba at 2.79–2.81 Å
O ×4; neighbours 1 Re at 1.83 Å, 3 Ba at 2.69–2.85 Å
O ×4; neighbours 1 Re at 1.82 Å, 3 Ba at 2.68–2.87 Å
O ×4; neighbours 1 Re at 1.88 Å, 3 Ba at 2.63–2.74 Å
O ×4; neighbours 1 Re at 1.74 Å, 3 Ba at 2.90–3.18 Å
O ×2; neighbours 1 Re at 1.74 Å, 3 Ba at 2.87–3.25 Å
O ×4; neighbours 1 Re at 1.74 Å, 3 Ba at 2.98–3.28 Å
O ×2; neighbours 1 Re at 1.74 Å, 3 Ba at 3.01–3.17 Å
Volume 803.9 Å³ per formula unit, formation energy -108.97 eV per formula unit